# Relaxed crystal structures (computed, ±0.05 eV per atom)

K2H13AsO10
Space group Cc (No. 9), 104 atoms in the conventional cell
Cell: a = 9.165 Å, b = 9.360 Å, c = 12.573 Å, β = 94.17 °
K ×4; neighbours 7 O at 2.70–3.22 Å
K ×4; neighbours 7 O at 2.65–3.48 Å
As ×4; neighbours 4 O at 1.66–1.75 Å
H ×4; neighbours 1 O at 0.99 Å
H ×4; neighbours 1 O at 0.99 Å
H ×4; neighbours 1 O at 0.97 Å
H ×4; neighbours 1 O at 0.98 Å
H ×4; neighbours 1 O at 0.98 Å
H ×4; neighbours 1 O at 0.98 Å
H ×4; neighbours 1 O at 0.98 Å
H ×4; neighbours 1 O at 0.98 Å
H ×4; neighbours 1 O at 0.98 Å
H ×4; neighbours 1 O at 0.97 Å
H ×4; neighbours 1 O at 0.97 Å
H ×4; neighbours 1 O at 0.98 Å
H ×4; neighbours 1 O at 0.98 Å
O ×4; neighbours 1 As at 1.68 Å
O ×4; neighbours 1 As at 1.66 Å, 1 K at 2.65 Å
O ×4; neighbours 1 H at 0.99 Å, 1 As at 1.75 Å, 2 K at 2.92–2.97 Å
O ×4; neighbours 1 As at 1.67 Å, 1 K at 3.22 Å
O ×4; neighbours 2 H at 0.97 Å, 1 K at 2.85 Å
O ×4; neighbours 2 H at 0.98 Å, 2 K at 2.67–2.70 Å
O ×4; neighbours 2 H at 0.98 Å, 2 K at 2.80–2.84 Å
O ×4; neighbours 2 H at 0.98 Å, 1 K at 2.72 Å
O ×4; neighbours 2 H at 0.97 Å, 2 K at 2.73–2.80 Å
O ×4; neighbours 2 H at 0.98 Å, 2 K at 2.80–3.48 Å
Volume 268.9 Å³ per formula unit, formation energy -34.87 eV per formula unit

Y2NiGa3
Space group P3m1 (No. 156), 6 atoms in the conventional cell
Cell: a = 4.264 Å, c = 7.389 Å
Y ×1; neighbours 3 Ni at 2.88 Å, 9 Ga at 2.96–3.35 Å, 8 Y at 3.45–4.26 Å
Y ×1; neighbours 9 Ga at 2.97–3.36 Å, 3 Ni at 3.14 Å, 8 Y at 3.45–4.26 Å
Ga ×1; neighbours 3 Ni at 2.48 Å, 6 Y at 2.97–3.04 Å
Ga ×1; neighbours 3 Ga at 2.54 Å, 6 Y at 2.97–3.35 Å
Ga ×1; neighbours 3 Ga at 2.54 Å, 6 Y at 2.96–3.36 Å
Ni ×1; neighbours 3 Ga at 2.48 Å, 6 Y at 2.88–3.14 Å
Volume 116.3 Å³ per formula unit, formation energy -4.23 eV per formula unit

Li2NdSb2
Space group P4/nmm (No. 129), 10 atoms in the conventional cell
Cell: a = 4.525 Å, c = 10.958 Å
Li ×2; neighbours 5 Sb at 2.49–2.63 Å, 5 Nd at 3.41–3.87 Å
Li ×2; neighbours 4 Sb at 2.79 Å, 4 Li at 3.20 Å, 4 Nd at 3.72 Å
Nd ×2; neighbours 8 Sb at 3.39–3.46 Å, 9 Li at 3.41–3.87 Å, 4 Nd at 4.52 Å
Sb ×2; neighbours 5 Li at 2.49–2.79 Å, 4 Nd at 3.46 Å
Sb ×2; neighbours 4 Li at 2.63 Å, 4 Sb at 3.20 Å, 4 Nd at 3.39 Å
Volume 112.2 Å³ per formula unit, formation energy -4.31 eV per formula unit

Cu5V2H4O12
Space group P-1 (No. 2), 23 atoms in the conventional cell
Cell: a = 5.357 Å, b = 6.243 Å, c = 6.830 Å, α = 86.21 °, β = 88.83 °, γ = 87.92 °
V ×2; neighbours 4 O at 1.66–1.77 Å
Cu ×2; neighbours 5 O at 1.94–2.36 Å
Cu ×1; neighbours 6 O at 1.97–2.36 Å
Cu ×2; neighbours 6 O at 1.96–2.36 Å
H ×2; neighbours 1 O at 0.98 Å
H ×2; neighbours 1 O at 0.98 Å
O ×2; neighbours 1 V at 1.74 Å, 3 Cu at 1.96–2.36 Å
O ×2; neighbours 1 V at 1.73 Å, 2 Cu at 1.97–2.36 Å
O ×2; neighbours 1 V at 1.77 Å, 2 Cu at 1.94 Å
O ×2; neighbours 1 V at 1.66 Å, 1 Cu at 2.36 Å
O ×2; neighbours 1 H at 0.98 Å, 3 Cu at 1.96 Å
O ×2; neighbours 1 H at 0.98 Å, 3 Cu at 1.98–1.99 Å
Volume 227.7 Å³ per formula unit, formation energy -31.96 eV per formula unit